Crystal structures (computed, ±1.2 kcal/mol per atom)

K2BaS12O12
Space group P2/c (No. 13), 54 atoms in the conventional cell
Cell: a = 11.485 Å, b = 10.779 Å, c = 8.993 Å, β = 111.20 °
K ×2 at 0.0000 0.0000 0.0000; neighbours 6 O at 2.68–2.91 Å, 2 S at 4.00 Å
K ×2 at 0.5000 0.4450 0.2500; neighbours 6 O at 2.64–3.00 Å, 4 S at 3.66–3.83 Å
Ba ×2 at 0.5000 0.0152 0.2500; neighbours 10 O at 2.68–2.89 Å
S ×4 at 0.3605 0.2750 0.4599; neighbours 3 O at 1.45 Å, 1 S at 2.12 Å
S ×4 at 0.1644 0.2820 0.3392; neighbours 2 S at 2.05–2.12 Å
S ×4 at 0.1511 0.4212 0.1794; neighbours 2 S at 2.05 Å, 1 K at 3.83 Å
S ×4 at 0.0990 0.3494 0.9527; neighbours 2 S at 2.05 Å, 1 K at 4.00 Å
S ×4 at 0.2562 0.3035 0.9083; neighbours 2 S at 2.05–2.11 Å, 1 K at 3.66 Å
S ×4 at 0.2480 0.1092 0.9276; neighbours 3 O at 1.44–1.46 Å, 1 S at 2.11 Å
O ×4 at 0.3975 0.4015 0.5086; neighbours 1 S at 1.45 Å, 2 K at 2.64–3.00 Å
O ×4 at 0.3686 0.1899 0.5876; neighbours 1 S at 1.45 Å, 1 Ba at 2.78 Å
O ×4 at 0.4157 0.2305 0.3480; neighbours 1 S at 1.45 Å, 1 K at 2.77 Å, 1 Ba at 2.78 Å
O ×4 at 0.1386 0.0681 0.7977; neighbours 1 S at 1.44 Å, 2 K at 2.68–2.91 Å
O ×4 at 0.3675 0.0734 0.9180; neighbours 1 S at 1.46 Å, 2 Ba at 2.68–2.89 Å
O ×4 at 0.2429 0.0814 0.0829; neighbours 1 S at 1.45 Å, 1 K at 2.76 Å, 1 Ba at 2.88 Å
Volume 519.0 Å³ per formula unit, formation energy -841 kcal/mol

CuN4SO5
Space group P1 (No. 1), 44 atoms in the conventional cell
Cell: a = 5.617 Å, b = 10.874 Å, c = 11.997 Å, α = 90.57 °, β = 90.06 °, γ = 90.12 °
Cu ×1 at 0.7782 0.4881 0.4074; neighbours 4 O at 1.91–2.00 Å
Cu ×1 at 0.7837 0.0065 0.9081; neighbours 4 O at 1.91–2.00 Å
Cu ×1 at 0.2786 0.5113 0.5917; neighbours 4 O at 1.91–2.00 Å
Cu ×1 at 0.2840 0.9937 0.0925; neighbours 4 O at 1.91–2.00 Å
S ×1 at 0.2853 0.5094 0.3353; neighbours 4 O at 1.43–1.56 Å
S ×1 at 0.2898 0.9832 0.8359; neighbours 4 O at 1.43–1.56 Å
S ×1 at 0.7858 0.4903 0.6638; neighbours 4 O at 1.43–1.56 Å
S ×1 at 0.7906 0.0170 0.1647; neighbours 4 O at 1.43–1.56 Å
N ×1 at 0.8971 0.7298 0.9245; neighbours 1 N at 1.10 Å
N ×1 at 0.3901 0.7402 0.5829; neighbours 1 N at 1.10 Å
N ×1 at 0.4011 0.2710 0.0762; neighbours 1 N at 1.10 Å
N ×1 at 0.8871 0.2593 0.4171; neighbours 1 N at 1.10 Å
N ×1 at 0.8935 0.2365 0.9129; neighbours 1 N at 1.10 Å
N ×1 at 0.3935 0.2327 0.5828; neighbours 1 N at 1.10 Å
N ×1 at 0.3914 0.7637 0.0873; neighbours 1 N at 1.10 Å
N ×1 at 0.8970 0.7676 0.4166; neighbours 1 N at 1.10 Å
N ×1 at 0.4571 0.8347 0.5765; neighbours 1 N at 1.10 Å
N ×1 at 0.9898 0.6411 0.9227; neighbours 1 N at 1.10 Å
N ×1 at 0.9526 0.1648 0.4243; neighbours 1 N at 1.10 Å
N ×1 at 0.4960 0.3593 0.0795; neighbours 1 N at 1.10 Å
N ×1 at 0.4868 0.1441 0.5832; neighbours 1 N at 1.10 Å
N ×1 at 0.9568 0.3318 0.9191; neighbours 1 N at 1.10 Å
N ×1 at 0.9926 0.8558 0.4156; neighbours 1 N at 1.10 Å
N ×1 at 0.4529 0.6682 0.0806; neighbours 1 N at 1.10 Å
O ×1 at 0.4825 0.4209 0.3559; neighbours 1 S at 1.49 Å, 1 Cu at 1.91 Å
O ×1 at 0.1462 0.0268 0.7435; neighbours 1 S at 1.45 Å
O ×1 at 0.9837 0.5786 0.6432; neighbours 1 S at 1.49 Å, 1 Cu at 1.91 Å
O ×1 at 0.6471 0.9735 0.2571; neighbours 1 S at 1.45 Å
O ×1 at 0.6432 0.5367 0.7560; neighbours 1 S at 1.45 Å
O ×1 at 0.9888 0.9284 0.1454; neighbours 1 S at 1.49 Å, 1 Cu at 1.91 Å
O ×1 at 0.1420 0.4633 0.2431; neighbours 1 S at 1.45 Å
O ×1 at 0.4889 0.0717 0.8551; neighbours 1 S at 1.49 Å, 1 Cu at 1.91 Å
O ×1 at 0.1241 0.5009 0.4412; neighbours 1 S at 1.56 Å, 2 Cu at 1.99–2.00 Å
O ×1 at 0.1298 0.9959 0.9420; neighbours 1 S at 1.56 Å, 2 Cu at 1.99 Å
O ×1 at 0.6243 0.4985 0.5579; neighbours 1 S at 1.56 Å, 2 Cu at 1.99–2.00 Å
O ×1 at 0.6300 0.0044 0.0586; neighbours 1 S at 1.56 Å, 2 Cu at 1.99 Å
O ×1 at 0.3717 0.6330 0.3283; neighbours 1 S at 1.43 Å
O ×1 at 0.3732 0.8591 0.8297; neighbours 1 S at 1.43 Å
O ×1 at 0.8709 0.3666 0.6711; neighbours 1 S at 1.43 Å
O ×1 at 0.8754 0.1411 0.1709; neighbours 1 S at 1.43 Å
O ×1 at 0.8135 0.5643 0.2645; neighbours 1 Cu at 1.92 Å
O ×1 at 0.8190 0.9246 0.7666; neighbours 1 Cu at 1.92 Å
O ×1 at 0.3140 0.4358 0.7348; neighbours 1 Cu at 1.92 Å
O ×1 at 0.3203 0.0757 0.2341; neighbours 1 Cu at 1.92 Å
Volume 183.2 Å³ per formula unit, formation energy -111 kcal/mol

MgH10SO9
Space group P-1 (No. 2), 42 atoms in the conventional cell
Cell: a = 6.041 Å, b = 6.224 Å, c = 10.375 Å, α = 75.61 °, β = 81.45 °, γ = 70.25 °
Mg ×1 at 0.0000 0.0000 0.0000; neighbours 6 O at 2.05–2.09 Å
Mg ×1 at 0.0000 0.5000 0.5000; neighbours 6 O at 2.02–2.11 Å
H ×2 at 0.7371 0.5609 0.2082; neighbours 1 O at 0.97 Å
H ×2 at 0.7221 0.3768 0.1366; neighbours 1 O at 0.97 Å
H ×2 at 0.9068 0.1815 0.3984; neighbours 1 O at 0.98 Å
H ×2 at 0.3649 0.6660 0.3727; neighbours 1 O at 0.97 Å
H ×2 at 0.4444 0.3916 0.3912; neighbours 1 O at 0.97 Å
H ×2 at 0.3549 0.6466 0.1265; neighbours 1 O at 0.98 Å
H ×2 at 0.1138 0.6567 0.2062; neighbours 1 O at 0.97 Å
H ×2 at 0.2245 0.2930 0.0105; neighbours 1 O at 0.98 Å
H ×2 at 0.2677 0.1024 0.1435; neighbours 1 O at 0.97 Å
H ×2 at 0.8194 0.8703 0.6202; neighbours 1 O at 0.97 Å
S ×2 at 0.3403 0.0351 0.7104; neighbours 4 O at 1.46–1.48 Å
O ×2 at 0.3351 0.4572 0.8640; neighbours 2 H at 0.97 Å
O ×2 at 0.3123 0.5292 0.4038; neighbours 2 H at 0.97 Å, 1 Mg at 2.04 Å
O ×2 at 0.1855 0.6929 0.1172; neighbours 2 H at 0.97 Å, 1 Mg at 2.05 Å
O ×2 at 0.1586 0.1823 0.0741; neighbours 2 H at 0.97 Å, 1 Mg at 2.05 Å
O ×2 at 0.4221 0.9439 0.2948; neighbours 1 S at 1.48 Å
O ×2 at 0.6585 0.1181 0.3765; neighbours 1 S at 1.46 Å
O ×2 at 0.8280 0.7284 0.3317; neighbours 1 S at 1.48 Å, 1 Mg at 2.11 Å
O ×2 at 0.7299 0.0623 0.1509; neighbours 1 S at 1.48 Å, 1 Mg at 2.09 Å
O ×2 at 0.9660 0.7611 0.5922; neighbours 2 H at 0.97 Å, 1 Mg at 2.02 Å
Volume 177.4 Å³ per formula unit, formation energy -708 kcal/mol

Ca6Sn2NF
Space group Fm-3m (No. 225), 40 atoms in the conventional cell
Cell: a = 9.749 Å
Ca ×24 at 0.7583 0.5000 0.5000; neighbours 1 N at 2.36 Å, 1 F at 2.52 Å, 4 Ca at 3.33 Å, 4 Sn at 3.45 Å
Sn ×8 at 0.7500 0.2500 0.7500; neighbours 12 Ca at 3.45 Å
N ×4 at 0.5000 0.5000 0.0000; neighbours 6 Ca at 2.36 Å
F ×4 at 0.5000 0.0000 0.0000; neighbours 6 Ca at 2.52 Å
Volume 231.7 Å³ per formula unit, formation energy -313 kcal/mol

---

### Cr3N4
Space group P-62c (No. 190), 28 atoms in the conventional cell
Cell: a = 7.484 Å, c = 6.782 Å
Cr ×6 at 0.4352 0.0923 0.2500
Cr ×6 at 0.2220 0.2220 0.5000
N ×4 at 0.0000 0.0000 0.3442
N ×6 at 0.3204 0.0000 0.5000
N ×6 at 0.4070 0.3268 0.2500
Volume 82.2 Å³ per formula unit, formation energy 2 kcal/mol

### Mn2FeCoP2
Space group Pmc2_1 (No. 26), 12 atoms in the conventional cell
Cell: a = 3.516 Å, b = 6.683 Å, c = 5.918 Å
Mn ×2 at 0.5000 0.9216 0.5258
Mn ×2 at 0.0000 0.5797 0.4733
Fe ×2 at 0.0000 0.1869 0.3548
Co ×2 at 0.5000 0.3168 0.6471
P ×2 at 0.5000 0.3729 0.2711
P ×2 at 0.0000 0.1236 0.7278
Volume 69.5 Å³ per formula unit, formation energy −85 kcal/mol

### Na2Cu3H8Se4O16
Space group P2_1/c (No. 14), 66 atoms in the conventional cell
Cell: a = 5.200 Å, b = 8.885 Å, c = 15.706 Å, β = 92.16 °
Na ×4 at 0.7421 0.1402 0.9590
Cu ×2 at 0.0000 0.5000 0.0000
Cu ×4 at 0.7015 0.0686 0.1708
H ×4 at 0.7246 0.7830 0.0924
H ×4 at 0.6163 0.7463 0.1813
H ×4 at 0.2096 0.5749 0.1365
H ×4 at 0.4484 0.5263 0.0857
Se ×4 at 0.2036 0.2158 0.0962
Se ×4 at 0.2066 0.9594 0.2737
O ×4 at 0.9264 0.0596 0.2725
O ×4 at 0.9934 0.0685 0.0949
O ×4 at 0.4154 0.0994 0.2474
O ×4 at 0.1273 0.2921 0.9989
O ×4 at 0.6283 0.8265 0.1388
O ×4 at 0.2797 0.5762 0.0784
O ×4 at 0.4720 0.1201 0.0723
O ×4 at 0.2644 0.9395 0.3784
Volume 362.6 Å³ per formula unit, formation energy −870 kcal/mol

### Gd3Si
Space group P6_3/mmc (No. 194), 8 atoms in the conventional cell
Cell: a = 6.639 Å, c = 5.271 Å
Gd ×6 at 0.1752 0.3505 0.2500
Si ×2 at 0.3333 0.6667 0.7500
Volume 100.6 Å³ per formula unit, formation energy −27 kcal/mol
Same arrangement of atoms: Pm3Zn, Ho3Si

### TbIrSi3
Space group I4mm (No. 107), 10 atoms in the conventional cell
Cell: a = 4.156 Å, c = 9.743 Å
Tb ×2 at 0.5000 0.5000 0.4986
Si ×2 at 0.0000 0.0000 0.4147
Si ×4 at 0.5000 0.0000 0.2643
Ir ×2 at 0.5000 0.5000 0.1521
Volume 84.2 Å³ per formula unit, formation energy −91 kcal/mol
Same arrangement of atoms: LaCoGe3, SmIrSi3, LaRuGe3, CeIrSi3

### Li3Mn4O8
Space group C2/m (No. 12), 30 atoms in the conventional cell
Cell: a = 10.433 Å, b = 5.687 Å, c = 5.664 Å, β = 122.58 °
Li ×2 at 0.0000 0.5000 0.0000
Li ×4 at 0.7500 0.2500 0.5000
Mn ×2 at 0.5000 0.5000 0.0000
Mn ×4 at 0.7500 0.7500 0.0000
Mn ×2 at 0.5000 0.5000 0.5000
O ×4 at 0.7802 0.0000 0.7968
O ×4 at 0.7545 0.5000 0.7787
O ×8 at 0.5027 0.7244 0.2481
Volume 141.6 Å³ per formula unit, formation energy −735 kcal/mol

### KSn
Space group I4_1/acd (No. 142), 64 atoms in the conventional cell, origin choice 2
Cell: a = 11.275 Å, c = 18.482 Å
K ×16 at 0.7500 0.3869 0.0000
K ×16 at 0.1220 0.3720 0.1250
Sn ×32 at 0.1137 0.3155 0.3188
Volume 73.4 Å³ per formula unit, formation energy −15 kcal/mol
Same arrangement of atoms: RbPb, KGe, KPb, RbSn

### La7SmMn6Fe2O24
Space group P1 (No. 1), 40 atoms in the conventional cell
Cell: a = 7.806 Å, b = 7.814 Å, c = 7.835 Å, α = 89.68 °, β = 89.35 °, γ = 89.71 °
La ×1 at 0.7352 0.0006 0.2263
La ×1 at 0.2255 0.0015 0.2370
La ×1 at 0.7267 0.9988 0.7336
La ×1 at 0.2344 0.9990 0.7290
La ×1 at 0.2767 0.5016 0.2647
La ×1 at 0.7695 0.4989 0.7653
La ×1 at 0.2658 0.4993 0.7702
Sm ×1 at 0.7693 0.5001 0.2822
Mn ×1 at 0.5017 0.7485 0.0002
Mn ×1 at 1.0000 0.7493 0.4996
Mn ×1 at 0.5015 0.7492 0.4982
Mn ×1 at 0.4996 0.2502 0.0005
Mn ×1 at 0.0003 0.2514 0.5000
Mn ×1 at 0.5020 0.2507 0.4985
Fe ×1 at 0.9981 0.7483 0.0018
Fe ×1 at 0.9974 0.2519 0.0017
O ×1 at 0.0410 0.0003 0.9734
O ×1 at 0.4693 0.0135 0.0503
O ×1 at 0.9723 0.9875 0.5434
O ×1 at 0.5440 0.9998 0.4668
O ×1 at 0.9470 0.5003 0.0365
O ×1 at 0.5252 0.4859 0.9489
O ×1 at 0.0270 0.5127 0.4520
O ×1 at 0.4575 0.4999 0.5315
O ×1 at 0.9649 0.7893 0.2517
O ×1 at 0.5452 0.7015 0.2368
O ×1 at 0.0325 0.7081 0.7498
O ×1 at 0.4645 0.7906 0.7617
O ×1 at 0.9593 0.2156 0.2520
O ×1 at 0.5455 0.2996 0.2637
O ×1 at 0.0370 0.2885 0.7500
O ×1 at 0.4636 0.2061 0.7343
O ×1 at 0.7465 0.7909 0.9620
O ×1 at 0.2527 0.7117 0.0360
O ×1 at 0.7385 0.7061 0.5313
O ×1 at 0.2636 0.7882 0.4639
O ×1 at 0.7458 0.2088 0.9613
O ×1 at 0.2516 0.2899 0.0367
O ×1 at 0.7631 0.2914 0.5367
O ×1 at 0.2386 0.2142 0.4604
Volume 477.8 Å³ per formula unit, formation energy −2722 kcal/mol